## Relaxed crystal structures (computed, from a machine-learned potential, ±1.2 kcal/mol per atom)

### MnC2N2
Space group P-43m (No. 215), 10 atoms in the conventional cell
Cell: a = 6.211 Å
Mn ×1 at 0.5000 0.5000 0.5000; neighbours 4 C at 2.15 Å
Mn ×1 at 0.0000 0.0000 0.0000; neighbours 4 N at 2.07 Å
C ×4 at 0.3005 0.3005 0.6995; neighbours 1 N at 1.16 Å, 1 Mn at 2.15 Å
N ×4 at 0.1926 0.1926 0.8074; neighbours 1 C at 1.16 Å, 1 Mn at 2.07 Å
Volume 119.8 Å³ per formula unit, formation energy 13 kcal/mol

### LaPdSb2
Space group P4/nmm (No. 129), 8 atoms in the conventional cell, origin choice 2
Cell: a = 4.448 Å, c = 10.053 Å
La ×2 at 0.2500 0.2500 0.7482; neighbours 9 Sb at 3.30–3.98 Å, 4 Pd at 3.34 Å, 4 La at 4.45 Å
Sb ×2 at 0.7500 0.2500 0.0000; neighbours 4 Sb at 3.14 Å, 4 La at 3.37 Å
Sb ×2 at 0.2500 0.2500 0.3523; neighbours 4 Pd at 2.67 Å, 5 La at 3.30–3.98 Å
Pd ×2 at 0.7500 0.2500 0.5000; neighbours 4 Sb at 2.67 Å, 4 Pd at 3.14 Å, 4 La at 3.34 Å
Volume 99.4 Å³ per formula unit, formation energy -94 kcal/mol

### NaAlCr2O10
Space group C2/c (No. 15), 56 atoms in the conventional cell
Cell: a = 14.426 Å, b = 5.301 Å, c = 10.047 Å, β = 113.05 °
Na ×4 at 0.0000 0.7982 0.7500; neighbours 8 O at 2.35–2.71 Å
Al ×4 at 0.7500 0.2500 0.0000; neighbours 6 O at 1.84–2.00 Å
Cr ×8 at 0.6026 0.7657 0.9768; neighbours 4 O at 1.60–1.70 Å
O ×8 at 0.6672 0.4727 0.4419; neighbours 1 Cr at 1.69 Å, 1 Al at 1.84 Å, 1 Na at 2.71 Å
O ×8 at 0.6365 0.0489 0.9297; neighbours 1 Cr at 1.70 Å, 1 Al at 1.85 Å, 1 Na at 2.47 Å
O ×8 at 0.6188 0.2337 0.6467; neighbours 1 Cr at 1.63 Å, 1 Na at 2.35 Å
O ×8 at 0.9854 0.2229 0.8837; neighbours 1 Cr at 1.60 Å, 1 Na at 2.67 Å
O ×8 at 0.7722 0.2382 0.8158; neighbours 1 Al at 2.00 Å
Volume 176.8 Å³ per formula unit, formation energy -452 kcal/mol